Relaxed crystal structures (computed, ±6 kJ/mol per atom)

Na2ZnZrSiS2O12
Space group Cc (No. 9), 228 atoms in the conventional cell
Cell: a = 15.343 Å, b = 8.826 Å, c = 22.294 Å, β = 90.32 °
Na ×4 at 0.3224 0.6923 0.7699; neighbours 7 O at 2.24–2.95 Å
Na ×4 at 0.4758 0.1818 0.4154; neighbours 8 O at 2.28–2.95 Å
Na ×4 at 0.0160 0.6662 0.0996; neighbours 7 O at 2.26–2.75 Å
Na ×4 at 0.4670 0.4866 0.5085; neighbours 5 O at 2.21–2.89 Å
Na ×4 at 0.1671 0.4919 0.1761; neighbours 6 O at 2.33–2.76 Å
Na ×4 at 0.3178 0.0332 0.8437; neighbours 7 O at 2.33–3.01 Å
Zr ×4 at 0.4948 0.5036 0.3525; neighbours 6 O at 1.95–2.17 Å
Zr ×4 at 0.1687 0.4920 0.0214; neighbours 6 O at 1.95–2.17 Å
Zr ×4 at 0.3423 0.0071 0.6860; neighbours 6 O at 1.91–2.30 Å
Zn ×4 at 0.0152 0.9942 0.6506; neighbours 5 O at 1.90–2.23 Å
Zn ×4 at 0.1569 0.5118 0.3191; neighbours 4 O at 1.88–2.15 Å
Zn ×4 at 0.3323 0.9467 0.9826; neighbours 5 O at 1.92–2.27 Å
Si ×4 at 0.0089 0.2914 0.7457; neighbours 4 O at 1.60–1.67 Å
Si ×4 at 0.3062 0.3589 0.4084; neighbours 4 O at 1.59–1.69 Å
Si ×4 at 0.4819 0.8274 0.0771; neighbours 4 O at 1.59–1.68 Å
S ×4 at 0.3671 0.3466 0.7473; neighbours 4 O at 1.44–1.50 Å
S ×4 at 0.1538 0.8571 0.7464; neighbours 4 O at 1.44–1.50 Å
S ×4 at 0.1670 0.8071 0.4168; neighbours 4 O at 1.44–1.50 Å
S ×4 at 0.0173 0.3582 0.4231; neighbours 4 O at 1.45–1.49 Å
S ×4 at 0.3242 0.2608 0.0807; neighbours 4 O at 1.44–1.50 Å
S ×4 at 0.1860 0.8373 0.0812; neighbours 4 O at 1.44–1.52 Å
O ×4 at 0.0094 0.1925 0.6857; neighbours 1 Si at 1.60 Å, 1 Zn at 1.92 Å, 1 Na at 2.29 Å
O ×4 at 0.4423 0.3526 0.7091; neighbours 1 S at 1.44 Å, 1 Zn at 2.13 Å
O ×4 at 0.1233 0.9031 0.6878; neighbours 1 S at 1.44 Å, 1 Zn at 2.02 Å
O ×4 at 0.4849 0.3205 0.3038; neighbours 1 Si at 1.67 Å, 1 Zr at 1.95 Å, 2 Na at 2.60–2.78 Å
O ×4 at 0.0985 0.0833 0.2952; neighbours 1 S at 1.48 Å, 1 Zr at 2.16 Å
O ×4 at 0.3962 0.6312 0.3108; neighbours 1 S at 1.50 Å, 1 Zr at 2.10 Å
O ×4 at 0.1809 0.7267 0.3611; neighbours 1 S at 1.45 Å, 1 Zn at 2.15 Å, 1 Na at 3.01 Å
O ×4 at 0.0547 0.4640 0.3794; neighbours 1 S at 1.47 Å, 1 Zn at 2.11 Å, 1 Na at 2.41 Å
O ×4 at 0.2556 0.4104 0.3493; neighbours 1 Si at 1.59 Å, 1 Zn at 1.88 Å, 1 Na at 2.24 Å
O ×4 at 0.1529 0.3006 0.9673; neighbours 1 S at 1.49 Å, 1 Zr at 2.09 Å, 1 Na at 2.95 Å
O ×4 at 0.2562 0.5777 0.9682; neighbours 1 Si at 1.64 Å, 1 Zr at 1.95 Å
O ×4 at 0.0623 0.6198 0.9819; neighbours 1 S at 1.49 Å, 1 Zr at 2.17 Å, 1 Na at 2.75 Å
O ×4 at 0.3020 0.1401 0.0399; neighbours 1 S at 1.44 Å, 1 Zn at 2.18 Å
O ×4 at 0.2288 0.8612 0.0247; neighbours 1 S at 1.44 Å, 1 Zn at 2.00 Å
O ×4 at 0.4381 0.8575 0.0128; neighbours 1 Si at 1.60 Å, 1 Zn at 1.92 Å, 1 Na at 2.28 Å
O ×4 at 0.3197 0.7945 0.6441; neighbours 1 S at 1.50 Å, 1 Zr at 2.12 Å, 1 Na at 2.95 Å
O ×4 at 0.4258 0.0758 0.6290; neighbours 1 Si at 1.68 Å, 1 Zr at 1.91 Å, 1 Na at 2.63 Å
O ×4 at 0.2377 0.1103 0.6329; neighbours 1 S at 1.47 Å, 1 Zr at 2.19 Å
O ×4 at 0.4094 0.6748 0.5691; neighbours 1 S at 1.45 Å, 2 Na at 2.26–2.32 Å
O ×4 at 0.4871 0.3491 0.5903; neighbours 1 Si at 1.59 Å, 1 Zn at 1.90 Å, 1 Na at 2.21 Å
O ×4 at 0.0990 0.0979 0.5804; neighbours 1 S at 1.45 Å, 1 Zn at 2.23 Å, 2 Na at 2.48–2.76 Å
O ×4 at 0.0819 0.8906 0.4137; neighbours 1 S at 1.50 Å, 1 Zr at 2.15 Å, 2 Na at 2.46–2.89 Å
O ×4 at 0.0325 0.1995 0.4056; neighbours 1 S at 1.47 Å, 1 Zr at 2.17 Å
O ×4 at 0.4056 0.4402 0.4108; neighbours 1 Si at 1.69 Å, 1 Zr at 1.97 Å, 2 Na at 2.40–2.52 Å
O ×4 at 0.0938 0.6072 0.2558; neighbours 1 Si at 1.60 Å, 1 Zn at 1.90 Å, 1 Na at 2.34 Å
O ×4 at 0.1602 0.3071 0.2503; neighbours 1 S at 1.45 Å, 2 Na at 2.33–2.52 Å
O ×4 at 0.3000 0.5450 0.2314; neighbours 1 S at 1.45 Å, 2 Na at 2.29–2.42 Å
O ×4 at 0.2580 0.3839 0.0784; neighbours 1 S at 1.49 Å, 1 Zr at 2.09 Å, 1 Na at 2.76 Å
O ×4 at 0.1752 0.6677 0.0893; neighbours 1 S at 1.52 Å, 1 Zr at 2.17 Å, 2 Na at 2.46–2.48 Å
O ×4 at 0.0762 0.4172 0.0798; neighbours 1 Si at 1.65 Å, 1 Zr at 2.04 Å, 2 Na at 2.43–2.64 Å
O ×4 at 0.2368 0.0889 0.9288; neighbours 1 S at 1.44 Å, 1 Zn at 2.27 Å, 1 Na at 2.33 Å
O ×4 at 0.3262 0.8206 0.9084; neighbours 1 Si at 1.61 Å, 1 Zn at 2.00 Å, 2 Na at 2.30–2.37 Å
O ×4 at 0.4244 0.1124 0.9282; neighbours 1 S at 1.45 Å, 2 Na at 2.59–2.73 Å
O ×4 at 0.4200 0.9004 0.7427; neighbours 1 Si at 1.67 Å, 1 Zr at 1.97 Å, 2 Na at 2.45–2.99 Å
O ×4 at 0.3293 0.1907 0.7469; neighbours 1 S at 1.49 Å, 1 Zr at 2.12 Å, 1 Na at 2.57 Å
O ×4 at 0.2432 0.9223 0.7555; neighbours 1 S at 1.50 Å, 1 Zr at 2.30 Å, 2 Na at 2.39–2.47 Å
Volume 251.6 Å³ per formula unit, formation energy -4243 kJ/mol

---

Hf6NiBi2
Space group P-62m (No. 189), 9 atoms in the conventional cell
Cell: a = 7.728 Å, c = 3.646 Å
Hf ×3 at 0.2374 0.2374 0.5000; neighbours 2 Ni at 2.59 Å, 2 Bi at 3.02 Å, 10 Hf at 3.18–3.65 Å
Hf ×3 at 0.6074 0.6074 0.0000; neighbours 4 Bi at 3.00 Å, 1 Ni at 3.03 Å, 12 Hf at 3.21–4.12 Å
Ni ×1 at 0.0000 0.0000 0.0000; neighbours 9 Hf at 2.59–3.03 Å
Bi ×2 at 0.6667 0.3333 0.5000; neighbours 9 Hf at 3.00–3.02 Å, 2 Bi at 3.65 Å
Volume 188.6 Å³ per formula unit, formation energy -332 kJ/mol

---

TbCoIn5
Space group P4/mmm (No. 123), 7 atoms in the conventional cell
Cell: a = 4.512 Å, c = 7.390 Å
Tb ×1 at 0.5000 0.5000 0.0000; neighbours 12 In at 3.19 Å, 2 Co at 3.70 Å, 4 Tb at 4.51 Å
In ×4 at 0.5000 0.0000 0.3057; neighbours 2 Co at 2.67 Å, 7 In at 2.87–3.19 Å, 2 Tb at 3.19 Å
In ×1 at 0.0000 0.0000 0.0000; neighbours 4 Tb at 3.19 Å, 8 In at 3.19 Å
Co ×1 at 0.5000 0.5000 0.5000; neighbours 8 In at 2.67 Å, 2 Tb at 3.70 Å
Volume 150.4 Å³ per formula unit, formation energy -253 kJ/mol

---

LiCo5P8O28
Space group P1 (No. 1), 84 atoms in the conventional cell
Cell: a = 9.138 Å, b = 10.402 Å, c = 12.041 Å, α = 81.09 °, β = 72.68 °, γ = 67.09 °
Li: neighbours 3 to 4 O at 1.94–2.16 Å
Co: neighbours 5 to 6 O at 1.82–2.22 Å
P: neighbours 4 O at 1.46–1.62 Å
O: neighbours 1 to 2 P at 1.46–1.62 Å, 0 to 2 Co at 1.82–2.22 Å, 0 to 1 Li at 1.94–2.16 Å
Volume 502.8 Å³ per formula unit, formation energy -8276 kJ/mol

---

PuRh2
Space group Fd-3m (No. 227), 24 atoms in the conventional cell, origin choice 2
Cell: a = 7.462 Å
Pu ×8 at 0.3750 0.8750 0.3750; neighbours 12 Rh at 3.09 Å, 4 Pu at 3.23 Å
Rh ×16 at 0.0000 0.5000 0.0000; neighbours 6 Rh at 2.64 Å, 6 Pu at 3.09 Å
Volume 51.9 Å³ per formula unit, formation energy -174 kJ/mol

---

LiFe2C2O7
Space group P1 (No. 1), 24 atoms in the conventional cell
Cell: a = 4.759 Å, b = 4.763 Å, c = 15.448 Å, α = 88.98 °, β = 87.63 °, γ = 60.04 °
Li ×1 at 0.9948 0.0001 0.0104; neighbours 6 O at 2.01–2.26 Å
Li ×1 at 0.9947 0.0000 0.5104; neighbours 6 O at 2.01–2.26 Å
Fe ×1 at 0.6412 0.6689 0.1374; neighbours 4 O at 1.83–2.04 Å
Fe ×1 at 0.6824 0.6654 0.3662; neighbours 4 O at 1.73–1.97 Å
Fe ×1 at 0.3082 0.3342 0.6374; neighbours 4 O at 1.83–2.04 Å
Fe ×1 at 0.3496 0.3321 0.8662; neighbours 4 O at 1.73–1.97 Å
C ×1 at 0.3194 0.3346 0.0816; neighbours 3 O at 1.28 Å
C ×1 at 0.3432 0.3320 0.4140; neighbours 3 O at 1.28 Å
C ×1 at 0.6528 0.6671 0.5817; neighbours 3 O at 1.28 Å
C ×1 at 0.6770 0.6663 0.9140; neighbours 3 O at 1.28 Å
O ×1 at 0.0852 0.6108 0.4139; neighbours 1 C at 1.28 Å, 1 Fe at 1.97 Å, 1 Li at 2.26 Å
O ×1 at 0.3982 0.9242 0.9143; neighbours 1 C at 1.28 Å, 1 Fe at 1.97 Å, 1 Li at 2.26 Å
O ×1 at 0.2991 0.6141 0.0812; neighbours 1 C at 1.29 Å, 1 Fe at 2.01 Å, 1 Li at 2.02 Å
O ×1 at 0.3740 0.6890 0.5810; neighbours 1 C at 1.28 Å, 1 Li at 2.02 Å, 1 Fe at 2.04 Å
O ×1 at 0.0624 0.3129 0.0808; neighbours 1 C at 1.28 Å, 1 Li at 2.02 Å, 1 Fe at 2.04 Å
O ×1 at 0.6757 0.9240 0.5814; neighbours 1 C at 1.28 Å, 1 Li at 2.01 Å, 1 Fe at 2.04 Å
O ×1 at 0.3604 0.3319 0.7543; neighbours 2 Fe at 1.73–1.83 Å
O ×1 at 0.6946 0.6655 0.2543; neighbours 2 Fe at 1.73–1.83 Å
O ×1 at 0.3223 0.0741 0.4145; neighbours 1 C at 1.28 Å, 1 Fe at 1.97 Å, 1 Li at 2.26 Å
O ×1 at 0.9352 0.6870 0.9145; neighbours 1 C at 1.28 Å, 1 Fe at 1.97 Å, 1 Li at 2.24 Å
O ×1 at 0.6222 0.3114 0.4143; neighbours 1 C at 1.28 Å, 1 Fe at 1.97 Å, 1 Li at 2.25 Å
O ×1 at 0.6977 0.3875 0.9137; neighbours 1 C at 1.28 Å, 1 Fe at 1.97 Å, 1 Li at 2.26 Å
O ×1 at 0.5990 0.0775 0.0815; neighbours 1 C at 1.28 Å, 1 Li at 2.01 Å, 1 Fe at 2.03 Å
O ×1 at 0.9117 0.3875 0.5813; neighbours 1 C at 1.29 Å, 1 Fe at 2.01 Å, 1 Li at 2.02 Å
Volume 151.5 Å³ per formula unit, formation energy -1877 kJ/mol

---

Pt2Si
Space group I4/mmm (No. 139), 6 atoms in the conventional cell
Cell: a = 3.930 Å, c = 5.894 Å
Si ×2 at 0.5000 0.5000 0.5000; neighbours 8 Pt at 2.46 Å
Pt ×4 at 0.5000 0.0000 0.2500; neighbours 4 Si at 2.46 Å, 6 Pt at 2.78–2.95 Å
Volume 45.5 Å³ per formula unit, formation energy -178 kJ/mol

---

BaPdY2O5
Space group P4/mbm (No. 127), 18 atoms in the conventional cell
Cell: a = 6.493 Å, c = 5.826 Å
Ba ×2 at 0.0000 0.0000 0.0000; neighbours 10 O at 2.91 Å
Y ×4 at 0.1731 0.3269 0.5000; neighbours 8 O at 2.21–2.49 Å
Pd ×2 at 0.0000 0.5000 0.0000; neighbours 4 O at 1.98 Å
O ×2 at 0.0000 0.0000 0.5000; neighbours 4 Y at 2.40 Å, 2 Ba at 2.91 Å
O ×8 at 0.6410 0.8590 0.7418; neighbours 1 Pd at 1.98 Å, 3 Y at 2.21–2.49 Å, 2 Ba at 2.92 Å
Volume 122.8 Å³ per formula unit, formation energy -2652 kJ/mol